Crystal structures (calculated, from a machine-learned potential, ±1.2 kcal/mol per atom)

### LiSiPO5
Space group Pnma (No. 62), 32 atoms in the conventional cell
Cell: a = 6.549 Å, b = 6.018 Å, c = 7.215 Å
Li ×4 at 0.5000 0.0000 0.0000; neighbours 6 O at 1.97–2.12 Å
Si ×4 at 0.1377 0.2500 0.7688; neighbours 6 O at 1.69–1.89 Å
P ×4 at 0.1208 0.7500 0.8817; neighbours 4 O at 1.52 Å
O ×4 at 0.3061 0.7500 0.0119; neighbours 1 P at 1.53 Å, 1 Si at 1.89 Å, 2 Li at 1.97 Å
O ×8 at 0.1291 0.5497 0.7533; neighbours 1 P at 1.52 Å, 1 Si at 1.81 Å, 1 Li at 2.04 Å
O ×4 at 0.9269 0.7500 0.9976; neighbours 1 P at 1.52 Å, 1 Si at 1.74 Å
O ×4 at 0.3899 0.2500 0.8193; neighbours 2 Si at 1.69–1.74 Å, 2 Li at 2.12 Å
Volume 71.1 Å³ per formula unit, formation energy -506 kcal/mol

### HNO3
Space group P2_1 (No. 4), 80 atoms in the conventional cell
Cell: a = 6.140 Å, b = 8.489 Å, c = 16.135 Å, β = 90.03 °
H ×2 at 0.4871 0.7034 0.1125; neighbours 1 O at 0.99 Å
H ×2 at 0.5143 0.2964 0.3879; neighbours 1 O at 0.99 Å
H ×2 at 0.0091 0.6363 0.4857; neighbours 1 O at 0.99 Å
H ×2 at 0.9920 0.3630 0.0149; neighbours 1 O at 0.99 Å
H ×2 at 0.4822 0.7940 0.3629; neighbours 1 O at 0.99 Å
H ×2 at 0.5175 0.2055 0.1374; neighbours 1 O at 0.99 Å
H ×2 at 0.0164 0.5373 0.2374; neighbours 1 O at 0.99 Å
H ×2 at 0.9812 0.0390 0.2607; neighbours 1 O at 0.99 Å
N ×2 at 0.4844 0.5732 0.3640; neighbours 3 O at 1.21–1.35 Å
N ×2 at 0.5170 0.4264 0.1360; neighbours 3 O at 1.21–1.35 Å
N ×2 at 0.4842 0.9225 0.1180; neighbours 3 O at 1.21–1.34 Å
N ×2 at 0.5150 0.0773 0.3828; neighbours 3 O at 1.21–1.34 Å
N ×2 at 0.0147 0.7567 0.2412; neighbours 3 O at 1.20–1.34 Å
N ×2 at 0.9861 0.2598 0.2600; neighbours 3 O at 1.21–1.35 Å
N ×2 at 0.0191 0.4166 0.4926; neighbours 3 O at 1.21–1.34 Å
N ×2 at 0.9808 0.5827 0.0068; neighbours 3 O at 1.21–1.34 Å
O ×2 at 0.4128 0.4544 0.3316; neighbours 1 N at 1.22 Å
O ×2 at 0.5897 0.5451 0.1681; neighbours 1 N at 1.22 Å
O ×2 at 0.0818 0.6235 0.2041; neighbours 1 H at 0.99 Å, 1 N at 1.34 Å
O ×2 at 0.9195 0.3786 0.2938; neighbours 1 N at 1.22 Å
O ×2 at 0.8924 0.7469 0.2993; neighbours 1 N at 1.20 Å
O ×2 at 0.1076 0.2522 0.2014; neighbours 1 N at 1.21 Å
O ×2 at 0.4081 0.0431 0.0888; neighbours 1 N at 1.22 Å
O ×2 at 0.5906 0.9565 0.4120; neighbours 1 N at 1.22 Å
O ×2 at 0.6114 0.5804 0.4209; neighbours 1 N at 1.21 Å
O ×2 at 0.3891 0.4195 0.0794; neighbours 1 N at 1.21 Å
O ×2 at 0.8915 0.4254 0.5492; neighbours 1 N at 1.21 Å
O ×2 at 0.1089 0.5732 0.9504; neighbours 1 N at 1.21 Å
O ×2 at 0.6088 0.9121 0.1755; neighbours 1 N at 1.21 Å
O ×2 at 0.3903 0.0878 0.3254; neighbours 1 N at 1.21 Å
O ×2 at 0.0996 0.2970 0.4640; neighbours 1 N at 1.22 Å
O ×2 at 0.8990 0.7025 0.0346; neighbours 1 N at 1.22 Å
O ×2 at 0.0838 0.5501 0.4552; neighbours 1 H at 0.99 Å, 1 N at 1.34 Å
O ×2 at 0.9166 0.4497 0.0448; neighbours 1 H at 0.99 Å, 1 N at 1.34 Å
O ×2 at 0.0880 0.8771 0.2108; neighbours 1 N at 1.22 Å
O ×2 at 0.9110 0.1246 0.2931; neighbours 1 H at 0.99 Å, 1 N at 1.35 Å
O ×2 at 0.4179 0.7897 0.0802; neighbours 1 H at 0.99 Å, 1 N at 1.34 Å
O ×2 at 0.5822 0.2100 0.4204; neighbours 1 H at 0.99 Å, 1 N at 1.34 Å
O ×2 at 0.4088 0.7086 0.3314; neighbours 1 H at 0.99 Å, 1 N at 1.35 Å
O ×2 at 0.5922 0.2909 0.1686; neighbours 1 H at 0.99 Å, 1 N at 1.35 Å
Volume 52.6 Å³ per formula unit, formation energy -52 kcal/mol

### MgPb2Mn2As2O18
Space group P-1 (No. 2), 25 atoms in the conventional cell
Cell: a = 5.141 Å, b = 5.261 Å, c = 11.556 Å, α = 86.75 °, β = 78.64 °, γ = 84.74 °
Mg ×1 at 0.0000 0.5000 0.0000; neighbours 6 O at 2.02–2.19 Å
Mn ×2 at 0.4986 0.7550 0.4478; neighbours 6 O at 1.86–2.00 Å
As ×2 at 0.0767 0.8215 0.2536; neighbours 4 O at 1.63–1.73 Å
Pb ×2 at 0.4855 0.7211 0.7277; neighbours 7 O at 1.94–3.08 Å
O ×2 at 0.7422 0.8802 0.3128; neighbours 1 As at 1.73 Å, 1 Mn at 1.92 Å, 1 Pb at 2.38 Å
O ×2 at 0.2622 0.6458 0.3450; neighbours 1 As at 1.73 Å, 1 Mn at 2.00 Å, 1 Pb at 2.33 Å
O ×2 at 0.6678 0.9000 0.5525; neighbours 2 Mn at 1.86–1.93 Å, 1 Pb at 2.25 Å
O ×2 at 0.6818 0.4253 0.4221; neighbours 2 Mn at 1.86–1.91 Å, 1 Pb at 2.28 Å
O ×2 at 0.3007 0.6620 0.8893; neighbours 1 Pb at 1.94 Å, 1 Mg at 2.02 Å
O ×2 at 0.2666 0.1510 0.0052; neighbours 1 O at 1.20 Å, 1 Mg at 2.19 Å
O ×2 at 0.5895 0.8612 0.0899; neighbours 1 O at 1.20 Å, 1 Pb at 3.08 Å
O ×2 at 0.1134 0.6556 0.1360; neighbours 1 As at 1.63 Å, 1 Mg at 2.02 Å
O ×2 at 0.1669 0.1206 0.2384; neighbours 1 As at 1.67 Å, 1 Pb at 2.15 Å
Volume 304.9 Å³ per formula unit, formation energy -672 kcal/mol

### ZnCoTiP3O12
Space group R3c (No. 161), 108 atoms in the conventional cell
Cell: a = 8.500 Å, c = 20.357 Å
Ti ×6 at 0.6667 0.3333 0.1892; neighbours 6 O at 1.85–2.03 Å
Zn ×6 at 0.6667 0.3333 0.3364; neighbours 6 O at 2.11–2.17 Å
Co ×6 at 0.6667 0.3333 0.9784; neighbours 6 O at 1.89–2.05 Å
P ×18 at 0.6290 0.9616 0.9157; neighbours 4 O at 1.50–1.54 Å
O ×18 at 0.4763 0.1306 0.0213; neighbours 1 P at 1.50 Å, 1 Co at 1.89 Å
O ×18 at 0.8185 0.9813 0.9249; neighbours 1 P at 1.54 Å, 1 Ti at 2.03 Å, 1 Zn at 2.17 Å
O ×18 at 0.6488 0.1496 0.9095; neighbours 1 P at 1.53 Å, 1 Co at 2.05 Å, 1 Zn at 2.11 Å
O ×18 at 0.8544 0.3305 0.1439; neighbours 1 P at 1.54 Å, 1 Ti at 1.85 Å
Volume 212.3 Å³ per formula unit, formation energy -991 kcal/mol
Same arrangement of atoms: ZnCuTiP3O12, MnCrTiP3O12, MgCrTiP3O12, NaInTaP3O12

### SrGdEuSbO6
Space group F-43m (No. 216), 40 atoms in the conventional cell
Cell: a = 8.328 Å
Sr ×4 at 0.0000 0.0000 0.0000; neighbours 12 O at 2.95 Å
Eu ×4 at 0.0000 0.5000 0.0000; neighbours 12 O at 2.95 Å
Gd ×4 at 0.2500 0.2500 0.7500; neighbours 6 O at 2.21 Å
Sb ×4 at 0.2500 0.2500 0.2500; neighbours 6 O at 1.96 Å
O ×24 at 0.0150 0.2500 0.2500; neighbours 1 Sb at 1.96 Å, 1 Gd at 2.21 Å, 2 Eu at 2.95 Å, 2 Sr at 2.95 Å
Volume 144.4 Å³ per formula unit, formation energy -674 kcal/mol
Same arrangement of atoms: BaCaYVO6, SrMgPrBiO6, SrLaCrSnO6, SrCaTbTiO6

### Na6Sc4Ti4Si5S7O48
Space group P1 (No. 1), 222 atoms in the conventional cell
Cell: a = 8.672 Å, b = 15.125 Å, c = 22.120 Å, α = 90.19 °, β = 90.11 °, γ = 90.03 °
Na: neighbours 5 to 9 O at 2.23–3.00 Å
Sc: neighbours 6 O at 1.89–2.34 Å
Ti: neighbours 6 O at 1.75–2.32 Å
Si: neighbours 4 O at 1.57–1.69 Å
S: neighbours 4 O at 1.44–1.49 Å
O: neighbours 0 to 1 S at 1.44–1.49 Å, 0 to 1 Sc at 1.89–2.34 Å, 0 to 1 Ti at 1.75–2.32 Å, 0 to 1 Si at 1.57–1.69 Å, 0 to 2 Na at 2.23–3.00 Å
Volume 967.1 Å³ per formula unit, formation energy -4429 kcal/mol


Crystal structures (±0.03 eV/atom)

Na7SbO6
Space group R3 (No. 146), 42 atoms in the conventional cell
Cell: a = 6.389 Å, c = 15.213 Å
Na ×9 at 0.6610 0.7272 0.2274; neighbours 5 O at 2.23–2.86 Å
Na ×9 at 0.4166 0.3551 0.1034; neighbours 5 O at 2.23–2.85 Å
Na ×3 at 0.3333 0.6667 0.0118; neighbours 6 O at 2.41–2.74 Å
Sb ×3 at 0.3333 0.6667 0.6657; neighbours 6 O at 2.02–2.05 Å
O ×9 at 0.7152 0.7525 0.0732; neighbours 1 Sb at 2.05 Å, 6 Na at 2.23–2.86 Å
O ×9 at 0.4062 0.3354 0.2580; neighbours 1 Sb at 2.02 Å, 6 Na at 2.23–2.85 Å
Volume 179.2 Å³ per formula unit, formation energy -1.663 eV/atom

Cs2AgBiI6
Space group Fm-3m (No. 225), 40 atoms in the conventional cell
Cell: a = 11.939 Å
Cs ×8 at 0.7500 0.2500 0.2500; neighbours 12 I at 4.22 Å
Ag ×4 at 0.0000 0.0000 0.5000; neighbours 6 I at 2.93 Å
Bi ×4 at 0.5000 0.5000 0.0000; neighbours 6 I at 3.04 Å
I ×24 at 0.7542 0.0000 0.5000; neighbours 1 Ag at 2.93 Å, 1 Bi at 3.04 Å, 4 Cs at 4.22 Å
Volume 425.5 Å³ per formula unit, formation energy -0.956 eV/atom

Na2MnCAsO7
Space group P2_1/m (No. 11), 24 atoms in the conventional cell
Cell: a = 5.302 Å, b = 6.552 Å, c = 9.049 Å, β = 90.69 °
Na ×4 at 0.2160 0.4984 0.2815; neighbours 6 O at 2.22–2.85 Å
Mn ×2 at 0.7717 0.2500 0.1501; neighbours 6 O at 1.93–2.25 Å
As ×2 at 0.7001 0.7500 0.0698; neighbours 4 O at 1.66–1.71 Å
C ×2 at 0.7026 0.2500 0.4234; neighbours 3 O at 1.24–1.33 Å
O ×2 at 0.2931 0.7500 0.4393; neighbours 1 C at 1.24 Å, 2 Na at 2.22 Å
O ×2 at 0.9153 0.2500 0.3477; neighbours 1 C at 1.33 Å, 1 Mn at 1.93 Å, 2 Na at 2.36 Å
O ×2 at 0.5048 0.2500 0.3409; neighbours 1 C at 1.28 Å, 1 Mn at 2.25 Å, 2 Na at 2.29 Å
O ×4 at 0.7810 0.9535 0.1720; neighbours 1 As at 1.68 Å, 1 Mn at 1.95 Å, 1 Na at 2.52 Å
O ×2 at 0.1622 0.2500 0.0944; neighbours 1 As at 1.66 Å, 1 Mn at 2.14 Å, 2 Na at 2.36 Å
O ×2 at 0.3802 0.7500 0.0444; neighbours 1 As at 1.71 Å, 1 Mn at 1.93 Å, 2 Na at 2.85 Å
Volume 157.2 Å³ per formula unit, formation energy -1.866 eV/atom

Sn2P3Cl24
Space group P2_1/c (No. 14), 116 atoms in the conventional cell
Cell: a = 12.680 Å, b = 15.426 Å, c = 15.377 Å, β = 90.34 °
Sn ×4 at 0.9959 0.7455 0.6315; neighbours 6 Cl at 2.36–2.62 Å
Sn ×4 at 0.5107 0.8668 0.2468; neighbours 6 Cl at 2.36–2.62 Å
P ×4 at 0.2495 0.9864 0.4930; neighbours 4 Cl at 1.94 Å
P ×4 at 0.2518 0.3912 0.6288; neighbours 4 Cl at 1.93–1.94 Å
P ×4 at 0.2501 0.6351 0.3826; neighbours 4 Cl at 1.93–1.94 Å
Cl ×4 at 0.9905 0.8722 0.7231; neighbours 1 Sn at 2.41 Å
Cl ×4 at 0.5309 0.7749 0.3726; neighbours 1 Sn at 2.41 Å
Cl ×4 at 0.1664 0.9701 0.8876; neighbours 1 P at 1.94 Å
Cl ×4 at 0.1567 0.0100 0.1284; neighbours 1 P at 1.94 Å
Cl ×4 at 0.6617 0.6023 0.4748; neighbours 1 P at 1.94 Å
Cl ×4 at 0.6558 0.3624 0.5173; neighbours 1 P at 1.94 Å
Cl ×4 at 0.3491 0.8912 0.4921; neighbours 1 P at 1.94 Å
Cl ×4 at 0.3252 0.0945 0.4788; neighbours 1 P at 1.94 Å
Cl ×4 at 0.8276 0.0128 0.3988; neighbours 1 P at 1.94 Å
Cl ×4 at 0.8493 0.0277 0.6025; neighbours 1 P at 1.94 Å
Cl ×4 at 0.3324 0.8638 0.7776; neighbours 1 P at 1.93 Å
Cl ×4 at 0.3400 0.1037 0.2316; neighbours 1 P at 1.93 Å
Cl ×4 at 0.8263 0.7159 0.3742; neighbours 1 P at 1.93 Å
Cl ×4 at 0.8437 0.2663 0.6156; neighbours 1 P at 1.93 Å
Cl ×4 at 0.9607 0.8389 0.5080; neighbours 1 Sn at 2.42 Å
Cl ×4 at 0.5379 0.9915 0.3403; neighbours 1 Sn at 2.42 Å
Cl ×4 at 0.9828 0.6204 0.5377; neighbours 1 Sn at 2.41 Å
Cl ×4 at 0.5148 0.9622 0.1225; neighbours 1 Sn at 2.41 Å
Cl ×4 at 0.1810 0.7541 0.6168; neighbours 1 Sn at 2.36 Å
Cl ×4 at 0.2109 0.2578 0.3639; neighbours 1 Sn at 2.62 Å
Cl ×4 at 0.7168 0.8709 0.2410; neighbours 1 Sn at 2.62 Å
Cl ×4 at 0.6748 0.1263 0.7406; neighbours 1 Sn at 2.36 Å
Cl ×4 at 0.9958 0.6498 0.7551; neighbours 1 Sn at 2.41 Å
Cl ×4 at 0.5093 0.7448 0.1492; neighbours 1 Sn at 2.41 Å
Volume 752.0 Å³ per formula unit, formation energy -0.887 eV/atom